Crystal structure (calculated, machine-learned potential, ±0.03 eV per atom)

K2NaSb3O9
Space group Pn-3 (No. 201), 60 atoms in the conventional cell, origin choice 2
Cell: a = 9.439 Å
K ×8 at 0.6011 0.8989 0.8989; neighbours 9 O at 2.65–3.39 Å
Na ×4 at 0.0000 0.5000 0.5000; neighbours 6 O at 2.51 Å
Sb ×12 at 0.2500 0.0905 0.7500; neighbours 6 O at 1.95–2.00 Å
O ×24 at 0.4112 0.7478 0.0391; neighbours 2 Sb at 1.95–1.99 Å, 1 Na at 2.51 Å, 2 K at 2.65–3.39 Å
O ×12 at 0.7500 0.1113 0.7500; neighbours 2 Sb at 2.00 Å, 2 K at 2.82 Å
Volume 210.2 Å³ per formula unit, formation energy -28.15 eV per formula unit